Crystal structures (calculated, machine-learned potential, ±0.05 eV per atom)

### Dy4MnSe7
Space group Cm (No. 8), 24 atoms in the conventional cell
Cell: a = 13.041 Å, b = 3.944 Å, c = 11.896 Å, β = 105.11 °
Dy ×2 at 0.8076 0.5000 0.2043; neighbours 8 Se at 2.82–3.75 Å
Dy ×2 at 0.6931 0.0000 0.8019; neighbours 8 Se at 2.82–3.81 Å
Dy ×2 at 0.5004 0.5000 0.0055; neighbours 6 Se at 2.76–2.84 Å
Dy ×2 at 0.8853 0.0000 0.5666; neighbours 6 Se at 2.77–2.88 Å
Mn ×2 at 0.6166 0.5000 0.4240; neighbours 6 Se at 2.65–2.76 Å
Se ×2 at 0.7565 0.5000 0.6415; neighbours 1 Mn at 2.75 Å, 4 Dy at 2.88–3.00 Å
Se ×2 at 0.7323 0.0000 0.3510; neighbours 2 Mn at 2.76 Å, 3 Dy at 2.81–2.96 Å
Se ×2 at 0.6623 0.0000 0.0500; neighbours 5 Dy at 2.84–3.08 Å
Se ×2 at 0.8394 0.5000 0.9493; neighbours 5 Dy at 2.83–3.17 Å
Se ×2 at 0.9663 0.0000 0.2247; neighbours 1 Mn at 2.65 Å, 3 Dy at 2.76–2.82 Å
Se ×2 at 0.5357 0.5000 0.7843; neighbours 4 Dy at 2.79–2.82 Å
Se ×2 at 0.5046 0.0000 0.4970; neighbours 2 Mn at 2.73 Å, 4 Dy at 2.77–3.81 Å
Volume 295.3 Å³ per formula unit, formation energy -23.44 eV per formula unit

---

### Dy2Mn3Si5
Space group P4/mnc (No. 128), 40 atoms in the conventional cell
Cell: a = 10.549 Å, c = 5.419 Å
Dy ×8 at 0.7379 0.5739 0.0000; neighbours 9 Si at 2.77–3.10 Å, 7 Mn at 3.07–3.54 Å, 4 Dy at 3.72–3.90 Å
Mn ×4 at 0.0000 0.5000 0.2500; neighbours 6 Si at 2.38–2.62 Å, 2 Mn at 2.71 Å, 4 Dy at 3.18 Å
Mn ×8 at 0.8577 0.8795 0.0000; neighbours 6 Si at 2.38–2.42 Å, 2 Mn at 2.78 Å, 5 Dy at 3.07–3.54 Å
Si ×4 at 0.5000 0.5000 0.2458; neighbours 4 Mn at 2.40 Å, 1 Si at 2.66 Å, 4 Dy at 2.95 Å
Si ×8 at 0.1758 0.6758 0.2500; neighbours 3 Mn at 2.42–2.62 Å, 2 Si at 2.50 Å, 4 Dy at 3.04–3.10 Å
Si ×8 at 0.9763 0.6838 0.0000; neighbours 4 Mn at 2.38–2.41 Å, 2 Si at 2.50 Å, 3 Dy at 2.77–2.88 Å
Volume 150.8 Å³ per formula unit, formation energy -6.14 eV per formula unit

---

### Na2DyMoPO8
Space group Ibca (No. 73), 104 atoms in the conventional cell
Cell: a = 6.893 Å, b = 12.093 Å, c = 17.836 Å
Na ×16 at 0.9890 0.5503 0.6537; neighbours 6 O at 2.27–3.04 Å
Dy ×8 at 0.2500 0.6782 0.5000; neighbours 8 O at 2.28–2.43 Å
Mo ×8 at 0.0000 0.2500 0.6794; neighbours 4 O at 1.75–1.78 Å
P ×8 at 0.7500 0.5689 0.5000; neighbours 4 O at 1.53 Å
O ×16 at 0.5756 0.6477 0.4921; neighbours 1 P at 1.54 Å, 2 Dy at 2.28–2.43 Å, 1 Na at 2.89 Å
O ×16 at 0.2625 0.5068 0.4314; neighbours 1 P at 1.53 Å, 2 Na at 2.35–2.41 Å, 1 Dy at 2.41 Å
O ×16 at 0.2917 0.7275 0.6223; neighbours 1 Mo at 1.78 Å, 1 Dy at 2.28 Å, 1 Na at 3.04 Å
O ×16 at 0.5379 0.6302 0.7328; neighbours 1 Mo at 1.75 Å, 2 Na at 2.27–2.62 Å
Volume 185.8 Å³ per formula unit, formation energy -35.46 eV per formula unit